YClO2 polymorphs (computed, ±3 kJ/mol)

1) Pnma, 63.9 Å³ per formula unit, relative energy 5.6 kJ/mol
   Y: 6 O at 2.27–2.41 Å, 3 Cl at 2.72–2.93 Å
   Cl: 3 Y at 2.72–2.93 Å
   O: 3 Y at 2.29–2.41 Å
   O: 3 Y at 2.27–2.40 Å

2) P2_1/m, 64.8 Å³ per formula unit, relative energy 0.0 kJ/mol
   Y: 6 O at 2.27–2.40 Å, 3 Cl at 2.74–2.85 Å
   Cl: 3 Y at 2.74–2.85 Å
   O: 3 Y at 2.29–2.40 Å
   O: 3 Y at 2.27–2.40 Å

* * *

Coordination of Y by Cl alone, 101 crystal sites

| neighbours | share |
| --- | --- |
| 6 | 79% |
| 7 | 16% |
| other | 5% |